# Relaxed crystal structure (computed, from a machine-learned potential, ±3 kJ/mol per atom)

### Yb4As2O
Space group I4/mmm (No. 139), 14 atoms in the conventional cell
Cell: a = 4.559 Å, c = 15.323 Å
Yb ×4 at 0.5000 0.5000 0.3277; neighbours 1 O at 2.64 Å, 5 As at 2.95–3.27 Å
Yb ×4 at 0.5000 0.0000 0.5000; neighbours 2 O at 2.28 Å, 4 As at 3.08 Å
As ×4 at 0.5000 0.5000 0.1349; neighbours 9 Yb at 2.95–3.27 Å
O ×2 at 0.5000 0.5000 0.5000; neighbours 6 Yb at 2.28–2.64 Å
Volume 159.2 Å³ per formula unit, formation energy -1221 kJ/mol
Same arrangement of atoms: Ba2ZrS4, Rb2FeF4, Cs2CaF4, Rb2MnCl4